Relaxed crystal structure (computed, machine-learned potential, ±0.04 eV per atom)

### AuU2F11
Space group I4/mcm (No. 140), 56 atoms in the conventional cell
Cell: a = 11.034 Å, c = 6.259 Å
U ×8; neighbours 9 F at 2.25–2.27 Å
Au ×4; neighbours 4 F at 2.03 Å
F ×16; neighbours 2 U at 2.27 Å
F ×16; neighbours 1 Au at 2.03 Å, 1 U at 2.25 Å
F ×4; neighbours 2 U at 2.26 Å
F ×8; neighbours 2 U at 2.27 Å
Volume 190.5 Å³ per formula unit, formation energy -43.87 eV per formula unit


Relaxed crystal structures (±1.2 kcal/mol per atom)

### Y2Au5F21
Space group P2/c (No. 13), 56 atoms in the conventional cell
Cell: a = 8.925 Å, b = 7.918 Å, c = 14.660 Å, β = 126.29 °
Y ×4 at 0.3140 0.6709 0.9989; neighbours 9 F at 2.13–2.44 Å
Au ×4 at 0.1930 0.5601 0.2067; neighbours 4 F at 1.91 Å
Au ×4 at 0.3715 0.8284 0.5972; neighbours 4 F at 1.89–1.94 Å
Au ×2 at 0.0000 0.0260 0.7500; neighbours 4 F at 1.89–1.93 Å
F ×4 at 0.1951 0.4138 0.3113; neighbours 1 Au at 1.91 Å, 1 Y at 2.38 Å
F ×4 at 0.6427 0.4139 0.3961; neighbours 1 Au at 1.93 Å, 1 Y at 2.44 Å
F ×4 at 0.4884 0.1750 0.4654; neighbours 1 Au at 1.94 Å, 1 Y at 2.25 Å
F ×4 at 0.1046 0.1413 0.3689; neighbours 1 Au at 1.93 Å, 1 Y at 2.26 Å
F ×4 at 0.5850 0.6757 0.1789; neighbours 1 Au at 1.91 Å, 1 Y at 2.29 Å
F ×4 at 0.6202 0.9310 0.4082; neighbours 1 Au at 1.91 Å, 1 Y at 2.34 Å
F ×4 at 0.8091 0.7033 0.3992; neighbours 1 Au at 1.91 Å, 1 Y at 2.33 Å
F ×4 at 0.7518 0.1598 0.3336; neighbours 1 Au at 1.89 Å
F ×2 at 0.5000 0.5000 0.5000; neighbours 2 Y at 2.13 Å
F ×4 at 0.0349 0.5403 0.9149; neighbours 1 Au at 1.91 Å, 1 Y at 2.27 Å
F ×4 at 0.1002 0.1981 0.8611; neighbours 1 Au at 1.89 Å
Volume 417.5 Å³ per formula unit, formation energy -1289 kcal/mol

---

### FeAu
Space group R-3m (No. 166), 6 atoms in the conventional cell
Cell: a = 2.765 Å, c = 13.373 Å
Fe ×3 at 0.3333 0.6667 0.1667; neighbours 6 Au at 2.74 Å, 6 Fe at 2.77 Å
Au ×3 at 0.0000 0.0000 0.0000; neighbours 6 Fe at 2.74 Å, 6 Au at 2.77 Å
Volume 29.5 Å³ per formula unit, formation energy 8 kcal/mol
Same arrangement of atoms: CrNi, IrPt, AgCd, TlIn

---

### Fe3Au
Space group P6_3/mmc (No. 194), 8 atoms in the conventional cell
Cell: a = 5.315 Å, c = 4.338 Å
Fe ×6 at 0.3174 0.1587 0.7500; neighbours 8 Fe at 2.53–2.78 Å, 4 Au at 2.66–2.70 Å
Au ×2 at 0.6667 0.3333 0.2500; neighbours 12 Fe at 2.66–2.70 Å
Volume 53.1 Å³ per formula unit, formation energy 10 kcal/mol
Same arrangement of atoms: KPr3, LiTm3, BaLa3, CeY3